Relaxed crystal structure (calculated, ±1.5 kcal/mol per atom)

### Th2Ni7
Space group P6_3/mmc (No. 194), 36 atoms in the conventional cell
Cell: a = 4.975 Å, c = 24.615 Å
Th ×4 at 0.6667 0.3333 0.6758; neighbours 18 Ni at 2.88–3.33 Å, 8 Th at 3.54–4.97 Å
Th ×4 at 0.6667 0.3333 0.5318; neighbours 12 Ni at 2.82–3.24 Å, 10 Th at 3.27–4.97 Å
Ni ×6 at 0.6668 0.8334 0.7500; neighbours 8 Ni at 2.48 Å, 4 Th at 3.09 Å
Ni ×12 at 0.6661 0.8331 0.5861; neighbours 7 Ni at 2.47–2.56 Å, 5 Th at 2.82–3.33 Å
Ni ×2 at 0.0000 0.0000 0.5000; neighbours 6 Ni at 2.56 Å, 6 Th at 2.98 Å
Ni ×4 at 0.0000 0.0000 0.6678; neighbours 9 Ni at 2.47–2.87 Å, 3 Th at 2.88 Å
Ni ×4 at 0.6667 0.3333 0.3323; neighbours 9 Ni at 2.47–2.87 Å, 3 Th at 2.88 Å
Volume 131.9 Å³ per formula unit, formation energy -89 kcal/mol
Same arrangement of atoms: Pr2Ni7, La2Ni7, Ce2Co7, Th2Co7